MgT4S8 in R-3m (No. 166): T = Ti, Mn, Fe and Ni (computed, ±3 kJ/mol per atom)

| compound | a (Å) | c (Å) | T–S distance (Å) | formation energy from the elements (kJ/mol) |
| --- | --- | --- | --- | --- |
| MgTi4S8 | 6.800 | 18.208 | 2.42 | -1902 |
| MgMn4S8 | 6.912 | 17.954 | 2.37 | -1077 |
| MgFe4S8 | 6.603 | 17.800 | 2.30 | -621 |
| MgNi4S8 | 6.739 | 17.477 | 2.27 | -596 |

MgQ in P6_3mc (No. 186): Q = O, S, Se and Te

| compound | a (Å) | c (Å) | volume per formula unit (Å³) | Q–Mg distance (Å) | formation energy (kJ/mol) |
| --- | --- | --- | --- | --- | --- |
| MgO | 3.281 | 5.013 | 23.4 | 1.97 | -580 |
| MgS | 4.011 | 6.411 | 44.7 | 2.44 | -330 |
| MgSe | 4.196 | 6.772 | 51.6 | 2.56 | -292 |
| MgTe | 4.540 | 7.375 | 65.8 | 2.77 | -208 |

MgIr2A in Fm-3m (No. 225): A = Si, Ge and Sn (±1.2 kcal/mol per atom)

| compound | a (Å) | energy of formation (kcal/mol) |
| --- | --- | --- |
| MgIr2Si | 5.960 | -46 |
| MgIr2Ge | 6.059 | -30 |
| MgIr2Sn | 6.271 | -33 |

MgLa4R in F-43m (No. 216): R = Co, Rh and Ir

{"compound": "MgLa4Co", "a (Å)": "14.236", "volume per formula unit (Å³)": "180.3", "energy of formation (kcal/mol)": "-11"}
{"compound": "MgLa4Rh", "a (Å)": "14.334", "volume per formula unit (Å³)": "184.1", "energy of formation (kcal/mol)": "-43"}
{"compound": "MgLa4Ir", "a (Å)": "14.359", "volume per formula unit (Å³)": "185.0", "energy of formation (kcal/mol)": "-43"}

Nb3Q in Fm-3m (No. 225): Q = Cr, Fe, Ni and Cu (±0.05 eV per atom)

compound  a (Å)  Q–Nb distance (Å)  formation energy (eV per formula unit)
Nb3Cr     6.397  2.77               0.25
Nb3Fe     6.345  2.75               0.03
Nb3Ni     6.361  2.75               0.06
Nb3Cu     6.416  2.78               0.70

MgNd2G in Fm-3m (No. 225): G = Al, In and Tl

| compound | a (Å) | formation energy (eV per formula unit) |
| --- | --- | --- |
| MgNd2Al | 7.491 | -1.22 |
| MgNd2In | 7.645 | -1.63 |
| MgNd2Tl | 7.663 | -1.45 |